Relaxed crystal structures (computed, machine-learned potential, ±0.03 eV/atom)

### Ga2WO6
Space group Pbcn (No. 60), 36 atoms in the conventional cell
Cell: a = 4.502 Å, b = 16.571 Å, c = 4.879 Å
Ga ×4 at 0.5000 0.4448 0.2500; neighbours 6 O at 1.91–2.04 Å
Ga ×4 at 0.5000 0.2272 0.7500; neighbours 6 O at 1.90–2.15 Å
W ×4 at 0.5000 0.1135 0.2500; neighbours 6 O at 1.88–1.98 Å
O ×8 at 0.7349 0.4604 0.5923; neighbours 1 W at 1.88 Å, 2 Ga at 1.99–2.04 Å
O ×8 at 0.7753 0.2975 0.5754; neighbours 2 Ga at 1.90–1.93 Å, 1 W at 1.98 Å
O ×8 at 0.7299 0.1266 0.5701; neighbours 1 W at 1.89 Å, 2 Ga at 1.91–2.15 Å
Volume 91.0 Å³ per formula unit, formation energy -2.214 eV/atom

### Ga2W3O12
Space group Pbcn (No. 60), 68 atoms in the conventional cell
Cell: a = 12.754 Å, b = 9.209 Å, c = 9.285 Å
Ga ×8 at 0.6204 0.7494 0.0356; neighbours 6 O at 1.92–1.98 Å
W ×8 at 0.3551 0.8994 0.1212; neighbours 4 O at 1.76 Å
W ×4 at 0.0000 0.9771 0.2500; neighbours 4 O at 1.77 Å
O ×8 at 0.7585 0.6782 0.9918; neighbours 1 W at 1.77 Å, 1 Ga at 1.92 Å
O ×8 at 0.0224 0.3217 0.0781; neighbours 1 W at 1.76 Å, 1 Ga at 1.98 Å
O ×8 at 0.1397 0.5900 0.0961; neighbours 1 W at 1.77 Å, 1 Ga at 1.93 Å
O ×8 at 0.0612 0.8686 0.1176; neighbours 1 W at 1.77 Å, 1 Ga at 1.94 Å
O ×8 at 0.9030 0.0891 0.1704; neighbours 1 W at 1.77 Å, 1 Ga at 1.96 Å
O ×8 at 0.8265 0.3663 0.1948; neighbours 1 W at 1.77 Å, 1 Ga at 1.95 Å
Volume 272.6 Å³ per formula unit, formation energy -2.161 eV/atom

### GaW12O40
Space group R3m (No. 160), 159 atoms in the conventional cell
Cell: a = 23.549 Å, c = 14.193 Å
Ga ×3 at 0.6667 0.3333 0.3369; neighbours 4 O at 1.81 Å
W ×9 at 0.7132 0.4263 0.1253; neighbours 6 O at 1.69–2.24 Å
W ×18 at 0.8524 0.0107 0.0023; neighbours 6 O at 1.69–2.26 Å
W ×9 at 0.9440 0.0560 0.1927; neighbours 6 O at 1.69–2.23 Å
O ×3 at 0.3333 0.6667 0.5430; neighbours 1 Ga at 1.81 Å, 3 W at 2.24 Å
O ×9 at 0.6239 0.3761 0.3734; neighbours 1 Ga at 1.82 Å, 3 W at 2.23–2.26 Å
O ×9 at 0.9609 0.0391 0.7412; neighbours 2 W at 1.91 Å
O ×9 at 0.5637 0.4363 0.3213; neighbours 2 W at 1.89 Å
O ×18 at 0.6493 0.4737 0.4737; neighbours 2 W at 1.87–1.97 Å
O ×18 at 0.4516 0.7940 0.5518; neighbours 2 W at 1.85–1.97 Å
O ×9 at 0.8384 0.9192 0.0261; neighbours 2 W at 2.04 Å
O ×9 at 0.6995 0.3990 0.5402; neighbours 2 W at 2.00 Å
O ×9 at 0.7438 0.4876 0.0455; neighbours 1 W at 1.69 Å
O ×18 at 0.7736 0.9923 0.9905; neighbours 1 W at 1.69 Å
O ×9 at 0.9290 0.0710 0.3037; neighbours 1 W at 1.69 Å
Volume 2272.1 Å³ per formula unit, formation energy -1.839 eV/atom

### Ga2WO6
Space group P4_2/mnm (No. 136), 18 atoms in the conventional cell
Cell: a = 4.566 Å, c = 8.851 Å
Ga ×4 at 0.0000 0.0000 0.3364; neighbours 6 O at 1.95–2.00 Å
W ×2 at 0.0000 0.0000 0.0000; neighbours 6 O at 1.90–1.93 Å
O ×8 at 0.1956 0.1956 0.1608; neighbours 1 W at 1.90 Å, 2 Ga at 1.97–2.00 Å
O ×4 at 0.2011 0.2011 0.5000; neighbours 1 W at 1.93 Å, 2 Ga at 1.95 Å
Volume 92.3 Å³ per formula unit, formation energy -2.199 eV/atom
Same arrangement of atoms: Ta2VO6, Ga2TeO6, NiSb2O6, FeSb2O6